## Polymorphs of Cs2PtCl4 (computed, ±5 kJ/mol)

a) Cmcm, 247.0 Å³ per formula unit, energy above the lowest 0.0 kJ/mol; a = 10.329 Å, b = 10.337 Å, c = 9.255 Å
   Cs (0.753, 0.750, 0.750): 8 Cl at 3.48 Å
   Pt (0.500, 0.500, 0.500): 4 Cl at 2.31 Å
   Cl (0.000, 0.776, 0.496): 1 Pt at 2.31 Å, 4 Cs at 3.48 Å
   Cl (0.724, 0.500, 0.000): 1 Pt at 2.31 Å, 4 Cs at 3.48 Å

b) P4/mmm, 247.4 Å³ per formula unit, energy above the lowest 0.0 kJ/mol; a = 7.315 Å, c = 4.624 Å
   Cs (0.000, 0.500, 0.500): 8 Cl at 3.48 Å
   Pt (0.500, 0.500, 0.000): 4 Cl at 2.31 Å
   Cl (0.277, 0.277, 0.000): 1 Pt at 2.31 Å, 4 Cs at 3.48 Å